# Relaxed crystal structures (calculated, ±0.05 eV/atom)

### VCr3As4
Space group Pm (No. 6), 8 atoms in the conventional cell
Cell: a = 5.642 Å, b = 3.519 Å, c = 6.186 Å, β = 90.06 °
V ×1 at 0.4956 0.0000 0.7007; neighbours 6 As at 2.44–2.59 Å, 4 Cr at 2.85–3.04 Å, 2 V at 3.52 Å
Cr ×1 at 0.9907 0.0000 0.7947; neighbours 6 As at 2.46–2.58 Å, 2 V at 2.85–2.91 Å, 2 Cr at 3.09 Å
Cr ×1 at 0.5040 0.5000 0.2993; neighbours 6 As at 2.44–2.59 Å, 2 Cr at 2.85–2.91 Å, 2 V at 3.04 Å
Cr ×1 at 0.0093 0.5000 0.2047; neighbours 6 As at 2.44–2.57 Å, 4 Cr at 2.85–3.09 Å
As ×1 at 0.2972 0.0000 0.0787; neighbours 5 Cr at 2.46–2.52 Å, 1 V at 2.59 Å
As ×1 at 0.7960 0.0000 0.4166; neighbours 1 V at 2.44 Å, 5 Cr at 2.50–2.58 Å
As ×1 at 0.7052 0.5000 0.9238; neighbours 4 Cr at 2.44–2.59 Å, 2 V at 2.53 Å
As ×1 at 0.2020 0.5000 0.5815; neighbours 4 Cr at 2.44–2.57 Å, 2 V at 2.53 Å
Volume 122.8 Å³ per formula unit, formation energy -0.354 eV/atom

### Cs3As11
Space group C2/c (No. 15), 112 atoms in the conventional cell
Cell: a = 13.037 Å, b = 15.151 Å, c = 19.116 Å, β = 95.20 °
Cs ×8 at 0.4580 0.2522 0.6071; neighbours 12 As at 3.67–4.49 Å, 7 Cs at 5.21–6.00 Å
Cs ×8 at 0.3855 0.0794 0.3696; neighbours 11 As at 3.60–4.37 Å, 7 Cs at 4.90–6.07 Å
Cs ×8 at 0.3858 0.6425 0.6206; neighbours 13 As at 3.55–4.46 Å, 6 Cs at 4.90–6.00 Å
As ×8 at 0.1519 0.8653 0.7468; neighbours 2 As at 2.38 Å, 3 Cs at 3.68–3.90 Å
As ×8 at 0.9224 0.9865 0.8193; neighbours 3 As at 2.38–2.47 Å, 3 Cs at 3.55–4.46 Å
As ×8 at 0.6296 0.9695 0.4472; neighbours 3 As at 2.40–2.46 Å, 3 Cs at 3.60–3.77 Å
As ×8 at 0.6942 0.1412 0.3125; neighbours 3 As at 2.39–2.47 Å, 3 Cs at 3.66–4.37 Å
As ×8 at 0.3254 0.6901 0.8992; neighbours 2 As at 2.39 Å, 4 Cs at 3.63–4.28 Å
As ×8 at 0.3680 0.8843 0.5038; neighbours 2 As at 2.40 Å, 5 Cs at 3.85–4.29 Å
As ×8 at 0.1947 0.9229 0.0157; neighbours 3 As at 2.39–2.46 Å, 3 Cs at 3.91–4.30 Å
As ×8 at 0.0979 0.0495 0.0565; neighbours 3 As at 2.46–2.47 Å, 3 Cs at 3.69–4.27 Å
As ×8 at 0.2295 0.1659 0.0682; neighbours 3 As at 2.40–2.46 Å, 3 Cs at 3.64–3.89 Å
As ×8 at 0.3648 0.9864 0.1806; neighbours 3 As at 2.46 Å, 3 Cs at 3.75–4.10 Å
As ×8 at 0.7897 0.0995 0.7974; neighbours 3 As at 2.39–2.47 Å, 3 Cs at 3.77–4.49 Å
Volume 470.0 Å³ per formula unit, formation energy -0.332 eV/atom

### Cs3As
Space group P6_3/mmc (No. 194), 8 atoms in the conventional cell
Cell: a = 8.229 Å, c = 5.853 Å
Cs ×6 at 0.3648 0.1824 0.7500; neighbours 4 As at 3.63–4.12 Å, 16 Cs at 3.73–5.97 Å
As ×2 at 0.6667 0.3333 0.2500; neighbours 12 Cs at 3.63–4.12 Å
Volume 171.6 Å³ per formula unit, formation energy -0.318 eV/atom

# Relaxed crystal structures (±3 kJ/mol per atom)

CsEuAsS3
Space group P2_1/c (No. 14), 24 atoms in the conventional cell
Cell: a = 9.408 Å, b = 8.437 Å, c = 8.741 Å, β = 105.59 °
Cs ×4 at 0.5931 0.4284 0.2227; neighbours 8 S at 3.44–3.81 Å
Eu ×4 at 0.9309 0.7826 0.4655; neighbours 8 S at 2.95–3.49 Å
As ×4 at 0.7798 0.0485 0.1512; neighbours 3 S at 2.23–2.27 Å
S ×4 at 0.9767 0.4863 0.2831; neighbours 1 As at 2.27 Å, 4 Eu at 3.06–3.32 Å, 1 Cs at 3.54 Å
S ×4 at 0.7620 0.0872 0.3977; neighbours 1 As at 2.23 Å, 2 Eu at 3.00–3.02 Å, 3 Cs at 3.44–3.61 Å
S ×4 at 0.3195 0.3088 0.4095; neighbours 1 As at 2.23 Å, 2 Eu at 2.95–3.49 Å, 4 Cs at 3.55–3.81 Å
Volume 167.1 Å³ per formula unit, formation energy -805 kJ/mol

CsAsF4
Space group P2_1 (No. 4), 12 atoms in the conventional cell
Cell: a = 6.552 Å, b = 4.739 Å, c = 8.388 Å, β = 111.79 °
Cs ×2 at 0.0969 0.2988 0.2820; neighbours 11 F at 3.01–3.68 Å
As ×2 at 0.5418 0.8087 0.1915; neighbours 4 F at 1.74–1.90 Å
F ×2 at 0.8437 0.7942 0.3381; neighbours 1 As at 1.90 Å, 3 Cs at 3.01–3.06 Å
F ×2 at 0.5451 0.4422 0.2183; neighbours 1 As at 1.75 Å, 2 Cs at 3.25–3.52 Å
F ×2 at 0.7687 0.2752 0.9109; neighbours 1 As at 1.90 Å, 3 Cs at 3.06–3.26 Å
F ×2 at 0.5055 0.3836 0.6219; neighbours 1 As at 1.74 Å, 3 Cs at 3.12–3.68 Å
Volume 120.9 Å³ per formula unit, formation energy -1483 kJ/mol

CsAs4F13
Space group I-4 (No. 82), 36 atoms in the conventional cell
Cell: a = 9.433 Å, c = 6.683 Å
Cs ×2 at 0.5000 0.5000 0.0000; neighbours 12 F at 2.97–3.46 Å
As ×8 at 0.1950 0.4859 0.5148; neighbours 3 F at 1.73–1.77 Å
F ×8 at 0.0847 0.3529 0.4235; neighbours 1 As at 1.74 Å, 1 Cs at 3.46 Å
F ×8 at 0.2597 0.3860 0.7114; neighbours 1 As at 1.73 Å, 1 Cs at 3.16 Å
F ×2 at 0.0000 0.5000 0.7500
F ×8 at 0.6656 0.5767 0.3622; neighbours 1 As at 1.77 Å, 1 Cs at 2.97 Å
Volume 297.3 Å³ per formula unit, formation energy -4120 kJ/mol

CsK2AsF6
Space group Fm-3m (No. 225), 40 atoms in the conventional cell
Cell: a = 9.520 Å
Cs ×4 at 0.5000 0.5000 0.0000; neighbours 6 F at 2.73 Å
K ×8 at 0.2500 0.2500 0.2500; neighbours 12 F at 3.38 Å
As ×4 at 0.0000 0.5000 0.0000; neighbours 6 F at 2.03 Å
F ×24 at 0.7135 0.0000 0.0000; neighbours 1 As at 2.03 Å, 1 Cs at 2.73 Å, 4 K at 3.38 Å
Volume 215.7 Å³ per formula unit, formation energy -2398 kJ/mol
Same arrangement of atoms: Rb2NaVF6

Cs2NaAsF6
Space group Fm-3m (No. 225), 40 atoms in the conventional cell
Cell: a = 8.818 Å
Cs ×8 at 0.2500 0.2500 0.2500; neighbours 12 F at 3.12 Å
Na ×4 at 0.0000 0.0000 0.0000; neighbours 6 F at 2.35 Å
As ×4 at 0.0000 0.5000 0.0000; neighbours 6 F at 2.06 Å
F ×24 at 0.7332 0.0000 0.0000; neighbours 1 As at 2.06 Å, 1 Na at 2.35 Å, 4 Cs at 3.12 Å
Volume 171.4 Å³ per formula unit, formation energy -2579 kJ/mol
Same arrangement of atoms: KBa2IO6, Cs2TlSbF6, K2CuLaCl6, K2TlIrF6

CsAsOF4
Space group P2_1/c (No. 14), 28 atoms in the conventional cell
Cell: a = 5.103 Å, b = 6.421 Å, c = 13.969 Å, β = 95.82 °
Cs ×4 at 0.5947 0.1223 0.1563; neighbours 11 F at 3.00–3.50 Å, 1 O at 3.07 Å
As ×4 at 0.0352 0.1098 0.4217; neighbours 4 F at 1.74–1.76 Å, 2 O at 1.78 Å, 1 As at 2.66 Å
O ×4 at 0.7961 0.0874 0.5056; neighbours 2 As at 1.78 Å, 1 Cs at 3.07 Å
F ×4 at 0.7984 0.6848 0.5161; neighbours 1 As at 1.75 Å, 2 Cs at 3.00–3.04 Å
F ×4 at 0.1438 0.7007 0.6461; neighbours 1 As at 1.74 Å, 3 Cs at 3.09–3.50 Å
F ×4 at 0.8769 0.5751 0.8422; neighbours 1 As at 1.76 Å, 3 Cs at 3.09–3.32 Å
F ×4 at 0.2792 0.1175 0.3429; neighbours 1 As at 1.74 Å, 3 Cs at 3.20–3.30 Å
Volume 113.9 Å³ per formula unit, formation energy -1673 kJ/mol